# Relaxed crystal structures (calculated, ±5 kJ/mol per atom)

### MoRe3
Space group P-6m2 (No. 187), 4 atoms in the conventional cell
Cell: a = 2.758 Å, c = 9.061 Å
Re ×1 at 0.0000 0.0000 0.5000; neighbours 12 Re at 2.72–2.76 Å
Re ×2 at 0.6667 0.3333 0.2563; neighbours 9 Re at 2.72–2.76 Å, 3 Mo at 2.82 Å
Mo ×1 at 0.0000 0.0000 0.0000; neighbours 6 Mo at 2.76 Å, 6 Re at 2.82 Å
Volume 59.7 Å³ per formula unit, formation energy 52 kJ/mol

---

### MoRe2Se4
Space group P1 (No. 1), 14 atoms in the conventional cell
Cell: a = 6.624 Å, b = 6.627 Å, c = 6.629 Å, α = 93.66 °, β = 93.30 °, γ = 93.69 °
Re ×1 at 0.5860 0.4533 0.7642; neighbours 5 Se at 2.50–2.62 Å, 2 Mo at 2.62 Å, 2 Re at 2.65 Å
Re ×1 at 0.5446 0.2344 0.4128; neighbours 5 Se at 2.51–2.63 Å, 3 Re at 2.62–2.65 Å, 1 Mo at 2.67 Å
Re ×1 at 0.2339 0.4156 0.5474; neighbours 5 Se at 2.51–2.65 Å, 3 Re at 2.62–2.66 Å, 1 Mo at 2.67 Å
Re ×1 at 0.4134 0.5471 0.2340; neighbours 5 Se at 2.50–2.62 Å, 2 Re at 2.62 Å, 2 Mo at 2.67 Å
Mo ×1 at 0.4566 0.7676 0.5874; neighbours 5 Se at 2.53–2.65 Å, 1 Mo at 2.62 Å, 3 Re at 2.62–2.67 Å
Mo ×1 at 0.7667 0.5871 0.4520; neighbours 5 Se at 2.53–2.65 Å, 1 Mo at 2.62 Å, 3 Re at 2.62–2.67 Å
Se ×1 at 0.2663 0.6304 0.8766; neighbours 3 Re at 2.52–2.62 Å, 1 Mo at 2.54 Å
Se ×1 at 0.6312 0.8759 0.2606; neighbours 2 Re at 2.53–2.63 Å, 2 Mo at 2.55–2.63 Å
Se ×1 at 0.8721 0.2597 0.6316; neighbours 3 Re at 2.52–2.65 Å, 1 Mo at 2.65 Å
Se ×1 at 0.7314 0.3681 0.1225; neighbours 3 Re at 2.52–2.62 Å, 1 Mo at 2.53 Å
Se ×1 at 0.3674 0.1296 0.7344; neighbours 3 Re at 2.50–2.60 Å, 1 Mo at 2.65 Å
Se ×1 at 0.1283 0.7330 0.3705; neighbours 2 Re at 2.50–2.59 Å, 2 Mo at 2.53–2.62 Å
Se ×1 at 0.7922 0.7855 0.7930; neighbours 1 Re at 2.51 Å, 2 Mo at 2.53 Å
Se ×1 at 0.2099 0.2127 0.2130; neighbours 3 Re at 2.51 Å
Volume 144.6 Å³ per formula unit, formation energy -347 kJ/mol

---

### Mo3Re9Se16
Space group P1 (No. 1), 28 atoms in the conventional cell
Cell: a = 6.612 Å, b = 6.615 Å, c = 13.233 Å, α = 93.44 °, β = 93.77 °, γ = 93.61 °
Re ×1 at 0.4154 0.2363 0.2741; neighbours 5 Se at 2.51–2.62 Å, 3 Re at 2.62–2.65 Å, 1 Mo at 2.62 Å
Re ×1 at 0.5446 0.4120 0.6174; neighbours 5 Se at 2.50–2.63 Å, 2 Mo at 2.62 Å, 2 Re at 2.66 Å
Re ×1 at 0.5464 0.4153 0.1173; neighbours 5 Se at 2.51–2.61 Å, 3 Re at 2.62–2.65 Å, 1 Mo at 2.62 Å
Re ×1 at 0.7650 0.4543 0.7934; neighbours 5 Se at 2.51–2.62 Å, 3 Re at 2.62–2.66 Å, 1 Mo at 2.67 Å
Re ×1 at 0.7670 0.4556 0.2929; neighbours 5 Se at 2.51–2.64 Å, 4 Re at 2.62–2.65 Å
Re ×1 at 0.5827 0.7656 0.7261; neighbours 5 Se at 2.51–2.65 Å, 3 Re at 2.62–2.66 Å, 1 Mo at 2.67 Å
Re ×1 at 0.5867 0.7673 0.2264; neighbours 5 Se at 2.51–2.62 Å, 3 Re at 2.62–2.65 Å, 1 Mo at 2.66 Å
Re ×1 at 0.4515 0.5861 0.8829; neighbours 5 Se at 2.50–2.61 Å, 2 Re at 2.62 Å, 2 Mo at 2.67 Å
Re ×1 at 0.4559 0.5879 0.3835; neighbours 5 Se at 2.51–2.61 Å, 3 Re at 2.62–2.65 Å, 1 Mo at 2.67 Å
Mo ×1 at 0.2303 0.5419 0.7061; neighbours 5 Se at 2.53–2.64 Å, 1 Mo at 2.62 Å, 3 Re at 2.62–2.67 Å
Mo ×1 at 0.2335 0.5474 0.2068; neighbours 5 Se at 2.53–2.64 Å, 4 Re at 2.62–2.67 Å
Mo ×1 at 0.4118 0.2316 0.7739; neighbours 5 Se at 2.53–2.65 Å, 1 Mo at 2.62 Å, 3 Re at 2.62–2.67 Å
Se ×1 at 0.2122 0.2050 0.6029; neighbours 1 Re at 2.51 Å, 2 Mo at 2.53 Å
Se ×1 at 0.2142 0.2077 0.1058; neighbours 2 Re at 2.51 Å, 1 Mo at 2.54 Å
Se ×1 at 0.7867 0.7903 0.8936; neighbours 3 Re at 2.51 Å
Se ×1 at 0.7915 0.7904 0.3941; neighbours 3 Re at 2.51 Å
Se ×1 at 0.1229 0.3674 0.8700; neighbours 2 Re at 2.52–2.62 Å, 2 Mo at 2.54–2.64 Å
Se ×1 at 0.1275 0.3682 0.3698; neighbours 3 Re at 2.53–2.64 Å, 1 Mo at 2.64 Å
Se ×1 at 0.7395 0.1260 0.6836; neighbours 3 Re at 2.52–2.65 Å, 1 Mo at 2.65 Å
Se ×1 at 0.7364 0.1269 0.1844; neighbours 4 Re at 2.52–2.62 Å
Se ×1 at 0.3677 0.7329 0.5611; neighbours 3 Re at 2.52–2.61 Å, 1 Mo at 2.54 Å
Se ×1 at 0.3700 0.7354 0.0618; neighbours 3 Re at 2.52–2.61 Å, 1 Mo at 2.53 Å
Se ×1 at 0.8690 0.6313 0.6324; neighbours 3 Re at 2.50–2.60 Å, 1 Mo at 2.64 Å
Se ×1 at 0.8719 0.6338 0.1318; neighbours 3 Re at 2.51–2.61 Å, 1 Mo at 2.64 Å
Se ×1 at 0.2641 0.8711 0.8149; neighbours 2 Re at 2.50–2.59 Å, 2 Mo at 2.53–2.62 Å
Se ×1 at 0.2696 0.8783 0.3162; neighbours 3 Re at 2.52–2.61 Å, 1 Mo at 2.54 Å
Se ×1 at 0.6322 0.2679 0.9390; neighbours 3 Re at 2.52–2.61 Å, 1 Mo at 2.54 Å
Se ×1 at 0.6339 0.2662 0.4377; neighbours 4 Re at 2.51–2.63 Å
Volume 575.2 Å³ per formula unit, formation energy -1283 kJ/mol

---

### MoWRe2Si8
Space group P4mm (No. 99), 12 atoms in the conventional cell
Cell: a = 3.191 Å, c = 15.526 Å
Re ×1 at 0.0000 0.0000 0.5016; neighbours 10 Si at 2.56–2.61 Å, 4 Re at 3.19 Å
Re ×1 at 0.5000 0.5000 0.7482; neighbours 10 Si at 2.56–2.62 Å, 4 Re at 3.19 Å
Si ×1 at 0.5000 0.5000 0.0827; neighbours 5 Si at 2.58–2.61 Å, 4 Mo at 2.61 Å, 1 W at 2.62 Å
Si ×1 at 0.0000 0.0000 0.3336; neighbours 5 Si at 2.59 Å, 4 W at 2.59 Å, 1 Re at 2.61 Å
Si ×1 at 0.5000 0.5000 0.5835; neighbours 5 Re at 2.56–2.59 Å, 5 Si at 2.59 Å
Si ×1 at 0.0000 0.0000 0.8332; neighbours 1 Mo at 2.56 Å, 5 Si at 2.59 Å, 4 Re at 2.61 Å
Si ×1 at 0.0000 0.0000 0.1669; neighbours 5 Si at 2.59–2.61 Å, 4 W at 2.61 Å, 1 Mo at 2.62 Å
Si ×1 at 0.5000 0.5000 0.4169; neighbours 1 W at 2.56 Å, 5 Si at 2.59–2.60 Å, 4 Re at 2.61 Å
Si ×1 at 0.0000 0.0000 0.6665; neighbours 5 Re at 2.56–2.59 Å, 5 Si at 2.59 Å
Si ×1 at 0.5000 0.5000 0.9168; neighbours 5 Si at 2.58–2.60 Å, 4 Mo at 2.59 Å, 1 Re at 2.62 Å
Mo ×1 at 0.0000 0.0000 0.9982; neighbours 10 Si at 2.56–2.62 Å, 4 Mo at 3.19 Å
W ×1 at 0.5000 0.5000 0.2518; neighbours 10 Si at 2.56–2.62 Å, 4 W at 3.19 Å
Volume 158.1 Å³ per formula unit, formation energy -302 kJ/mol

---

### Ta2MoRe
Space group Fm-3m (No. 225), 16 atoms in the conventional cell
Cell: a = 6.382 Å
Ta ×8 at 0.2500 0.7500 0.7500; neighbours 4 Mo at 2.76 Å, 4 Re at 2.76 Å, 6 Ta at 3.19 Å
Re ×4 at 0.5000 0.5000 0.0000; neighbours 8 Ta at 2.76 Å, 6 Mo at 3.19 Å
Mo ×4 at 0.0000 0.5000 0.0000; neighbours 8 Ta at 2.76 Å, 6 Re at 3.19 Å
Volume 65.0 Å³ per formula unit, formation energy -138 kJ/mol

---

### Mo2ReTe4
Space group P1 (No. 1), 14 atoms in the conventional cell
Cell: a = 7.005 Å, b = 7.030 Å, c = 7.048 Å, α = 93.34 °, β = 93.80 °, γ = 92.42 °
Re ×1 at 0.4510 0.7523 0.5831; neighbours 1 Re at 2.65 Å, 5 Mo at 2.67–3.79 Å, 5 Te at 2.70–2.80 Å
Re ×1 at 0.7539 0.5832 0.4576; neighbours 1 Re at 2.65 Å, 5 Mo at 2.68–3.81 Å, 5 Te at 2.69–2.83 Å
Te ×1 at 0.2580 0.6260 0.8771; neighbours 3 Mo at 2.70–2.82 Å, 1 Re at 2.72 Å
Te ×1 at 0.6195 0.8789 0.2643; neighbours 2 Mo at 2.69–2.81 Å, 2 Re at 2.72–2.78 Å
Te ×1 at 0.8858 0.2622 0.6255; neighbours 3 Mo at 2.70–2.80 Å, 1 Re at 2.77 Å
Te ×1 at 0.7445 0.3743 0.1249; neighbours 1 Re at 2.69 Å, 3 Mo at 2.73–2.83 Å
Te ×1 at 0.3827 0.1163 0.7415; neighbours 3 Mo at 2.72–2.81 Å, 1 Re at 2.80 Å
Te ×1 at 0.1134 0.7432 0.3727; neighbours 2 Re at 2.70–2.83 Å, 2 Mo at 2.74–2.83 Å
Te ×1 at 0.7922 0.7938 0.7913; neighbours 2 Re at 2.70–2.72 Å, 1 Mo at 2.71 Å
Te ×1 at 0.2056 0.2096 0.1991; neighbours 3 Mo at 2.71–2.75 Å
Mo ×1 at 0.5875 0.4557 0.7604; neighbours 2 Re at 2.67 Å, 5 Te at 2.71–2.83 Å, 3 Mo at 2.75–3.71 Å
Mo ×1 at 0.5473 0.2444 0.4168; neighbours 3 Mo at 2.65–2.76 Å, 5 Te at 2.70–2.81 Å, 3 Re at 2.72–3.79 Å
Mo ×1 at 0.2453 0.4142 0.5432; neighbours 3 Mo at 2.65–2.75 Å, 5 Te at 2.70–2.83 Å, 3 Re at 2.72–3.81 Å
Mo ×1 at 0.4132 0.5458 0.2424; neighbours 3 Mo at 2.68–3.71 Å, 5 Te at 2.69–2.82 Å, 2 Re at 2.72 Å
Volume 172.7 Å³ per formula unit, formation energy -180 kJ/mol